## Relaxed crystal structures (calculated, ±5 kJ/mol per atom)

Mg6LaMo
Space group Amm2 (No. 38), 16 atoms in the conventional cell
Cell: a = 5.122 Å, b = 6.007 Å, c = 11.919 Å
La ×2 at 0.5000 0.0000 0.1798
Mg ×4 at 0.5000 0.2516 0.4278
Mg ×4 at 0.0000 0.7369 0.0802
Mg ×2 at 0.0000 0.0000 0.3451
Mg ×2 at 0.0000 0.5000 0.3013
Mo ×2 at 0.5000 0.5000 0.1618
Volume 183.4 Å³ per formula unit, formation energy 206 kJ/mol

MgLa4Mo2O12
Space group P-1 (No. 2), 19 atoms in the conventional cell
Cell: a = 5.564 Å, b = 5.839 Å, c = 7.844 Å, α = 91.16 °, β = 91.94 °, γ = 90.83 °
La ×2 at 0.4936 0.0701 0.2618
La ×2 at 0.0360 0.5648 0.2548
Mg ×1 at 0.0000 0.0000 0.0000
Mo ×1 at 0.5000 0.5000 0.0000
Mo ×1 at 0.0000 0.0000 0.5000
O ×2 at 0.0926 0.0318 0.7508
O ×2 at 0.1640 0.2754 0.4547
O ×2 at 0.2119 0.2991 0.0544
O ×2 at 0.2944 0.8273 0.4511
O ×2 at 0.3045 0.7870 0.0551
O ×2 at 0.3939 0.5194 0.7736
Volume 254.6 Å³ per formula unit, formation energy -5671 kJ/mol

---

## Relaxed crystal structures (±3 kJ/mol per atom)

### MgLa2MoO6
Space group P-1 (No. 2), 10 atoms in the conventional cell
Cell: a = 5.542 Å, b = 5.561 Å, c = 5.573 Å, α = 90.09 °, β = 119.65 °, γ = 118.70 °
La ×2 at 0.4907 0.7384 0.2389
Mg ×1 at 0.0000 0.5000 0.5000
Mo ×1 at 0.0000 0.0000 0.0000
O ×2 at 0.0147 0.3087 0.2009
O ×2 at 0.4976 0.7012 0.8044
O ×2 at 0.9138 0.1542 0.6633
Volume 124.3 Å³ per formula unit, formation energy -3014 kJ/mol

### MgLa2MoO6
Space group P1 (No. 1), 10 atoms in the conventional cell
Cell: a = 5.765 Å, b = 5.790 Å, c = 5.903 Å, α = 90.05 °, β = 118.59 °, γ = 119.53 °
La ×1 at 0.7647 0.3859 0.1509
La ×1 at 0.2805 0.6445 0.9261
Mg ×1 at 0.3391 0.1734 0.5010
Mo ×1 at 0.9522 0.9817 0.9258
O ×1 at 0.1930 0.2020 0.7612
O ×1 at 0.5552 0.9747 0.7553
O ×1 at 0.7723 0.5541 0.7562
O ×1 at 0.8498 0.8265 0.1994
O ×1 at 0.1777 0.3647 0.2039
O ×1 at 0.3773 0.0235 0.2013
Volume 143.1 Å³ per formula unit, formation energy -2745 kJ/mol